Crystal structures (computed, from a machine-learned potential, ±3 kJ/mol per atom)

Co9Ru3O16
Space group P-1 (No. 2), 56 atoms in the conventional cell
Cell: a = 5.879 Å, b = 10.239 Å, c = 10.273 Å, α = 99.48 °, β = 90.14 °, γ = 106.51 °
Co ×2; neighbours 4 O at 1.94 Å
Co ×2; neighbours 4 O at 1.93–1.96 Å
Co ×2; neighbours 6 O at 2.00–2.14 Å
Co ×1; neighbours 6 O at 1.93 Å
Co ×2; neighbours 4 O at 1.93–1.96 Å
Co ×2; neighbours 6 O at 2.00–2.14 Å
Co ×1; neighbours 6 O at 1.93–1.95 Å
Co ×2; neighbours 6 O at 2.02–2.12 Å
Co ×2; neighbours 4 O at 1.93–1.98 Å
Co ×1; neighbours 6 O at 1.93–1.95 Å
Co ×1; neighbours 6 O at 2.05–2.10 Å
Ru ×2; neighbours 6 O at 1.97–2.03 Å
Ru ×2; neighbours 6 O at 1.96–2.02 Å
Ru ×1; neighbours 6 O at 1.98–2.02 Å
Ru ×1; neighbours 6 O at 1.97–2.02 Å
O ×2; neighbours 2 Co at 1.95–2.14 Å, 2 Ru at 2.01 Å
O ×2; neighbours 3 Co at 1.93–2.04 Å, 1 Ru at 1.97 Å
O ×2; neighbours 2 Co at 1.95–2.14 Å, 2 Ru at 2.01 Å
O ×2; neighbours 3 Co at 1.93–2.09 Å, 1 Ru at 1.99 Å
O ×2; neighbours 3 Co at 1.93–2.11 Å, 1 Ru at 1.99 Å
O ×2; neighbours 4 Co at 1.93–2.00 Å
O ×2; neighbours 2 Co at 1.96–2.10 Å, 2 Ru at 2.02 Å
O ×2; neighbours 3 Co at 1.94–2.06 Å, 1 Ru at 1.96 Å
O ×2; neighbours 3 Co at 1.93–2.09 Å, 1 Ru at 1.98 Å
O ×2; neighbours 3 Co at 1.95–2.05 Å, 1 Ru at 1.97 Å
O ×2; neighbours 3 Co at 1.95–2.05 Å, 1 Ru at 1.98 Å
O ×2; neighbours 4 Co at 1.93–2.02 Å
O ×2; neighbours 3 Co at 1.95–1.98 Å, 1 Ru at 2.03 Å
O ×2; neighbours 3 Co at 1.93–2.08 Å, 1 Ru at 1.98 Å
O ×2; neighbours 2 Co at 1.95–2.12 Å, 2 Ru at 2.02 Å
O ×2; neighbours 3 Co at 1.93–2.05 Å, 1 Ru at 1.99 Å
Volume 292.0 Å³ per formula unit, formation energy -3195 kJ/mol

---

CoSm2RuO6
Space group P2_1/c (No. 14), 20 atoms in the conventional cell
Cell: a = 5.323 Å, b = 5.783 Å, c = 9.250 Å, β = 124.89 °
Sm ×4; neighbours 9 O at 2.30–3.19 Å
Co ×2; neighbours 6 O at 2.02–2.10 Å
Ru ×2; neighbours 6 O at 1.97–2.03 Å
O ×4; neighbours 1 Ru at 1.97 Å, 1 Co at 2.02 Å, 3 Sm at 2.30–3.19 Å
O ×4; neighbours 1 Ru at 2.02 Å, 1 Co at 2.10 Å, 3 Sm at 2.32–2.65 Å
O ×4; neighbours 1 Ru at 2.03 Å, 1 Co at 2.10 Å, 3 Sm at 2.33–2.66 Å
Volume 116.8 Å³ per formula unit, formation energy -2415 kJ/mol

---

Co3S2O12
Space group Pca2_1 (No. 29), 68 atoms in the conventional cell
Cell: a = 9.396 Å, b = 7.022 Å, c = 12.534 Å
Co ×4; neighbours 6 O at 1.61–2.17 Å
Co ×4; neighbours 6 O at 1.63–2.09 Å
Co ×4; neighbours 6 O at 1.81–2.06 Å
S ×4; neighbours 4 O at 1.44–1.50 Å
S ×4; neighbours 4 O at 1.44–1.49 Å
O ×4; neighbours 1 S at 1.50 Å, 2 Co at 2.06–2.17 Å
O ×4; neighbours 1 S at 1.50 Å, 2 Co at 2.09–2.16 Å
O ×4; neighbours 1 S at 1.44 Å, 1 Co at 1.98 Å
O ×4; neighbours 1 S at 1.44 Å, 1 Co at 1.97 Å
O ×4; neighbours 1 S at 1.49 Å, 1 Co at 1.93 Å
O ×4; neighbours 1 S at 1.49 Å, 1 Co at 1.93 Å
O ×4; neighbours 1 S at 1.44 Å, 1 Co at 2.06 Å
O ×4; neighbours 1 S at 1.47 Å, 1 Co at 1.97 Å
O ×4; neighbours 1 Co at 1.61 Å
O ×4; neighbours 1 Co at 1.63 Å
O ×4; neighbours 3 Co at 1.81–1.99 Å
O ×4; neighbours 3 Co at 1.85–2.04 Å
Volume 206.8 Å³ per formula unit, formation energy -1728 kJ/mol

---

CoS2O8
Space group P1 (No. 1), 33 atoms in the conventional cell
Cell: a = 8.124 Å, b = 8.190 Å, c = 8.750 Å, α = 90.51 °, β = 117.62 °, γ = 119.32 °
Co ×1; neighbours 6 O at 1.84–2.12 Å
Co ×1; neighbours 6 O at 1.83–2.12 Å
Co ×1; neighbours 6 O at 1.81–2.13 Å
S ×1; neighbours 4 O at 1.41–1.52 Å
S ×1; neighbours 4 O at 1.44–1.52 Å
S ×1; neighbours 4 O at 1.45–1.51 Å
S ×1; neighbours 4 O at 1.44–1.51 Å
S ×1; neighbours 4 O at 1.42–1.53 Å
S ×1; neighbours 4 O at 1.42–1.53 Å
O ×1; neighbours 1 S at 1.42 Å
O ×1; neighbours 1 S at 1.51 Å
O ×1; neighbours 1 S at 1.48 Å, 1 Co at 1.98 Å
O ×1; neighbours 1 S at 1.42 Å
O ×1; neighbours 1 S at 1.50 Å, 1 Co at 1.92 Å
O ×1; neighbours 1 S at 1.41 Å
O ×1; neighbours 1 S at 1.52 Å
O ×1; neighbours 1 S at 1.46 Å, 1 Co at 2.02 Å
O ×1; neighbours 1 S at 1.51 Å
O ×1; neighbours 1 S at 1.44 Å, 1 Co at 2.07 Å
O ×1; neighbours 1 S at 1.48 Å, 1 Co at 2.12 Å
O ×1; neighbours 1 S at 1.48 Å, 1 Co at 1.95 Å
O ×1; neighbours 1 S at 1.48 Å, 1 Co at 2.04 Å
O ×1; neighbours 1 S at 1.47 Å, 1 Co at 2.13 Å
O ×1; neighbours 1 S at 1.45 Å, 1 Co at 2.05 Å
O ×1; neighbours 1 S at 1.45 Å, 1 Co at 2.03 Å
O ×1; neighbours 1 S at 1.53 Å, 1 Co at 1.81 Å
O ×1; neighbours 1 S at 1.47 Å, 1 Co at 1.96 Å
O ×1; neighbours 1 S at 1.48 Å, 1 Co at 1.98 Å
O ×1; neighbours 1 S at 1.53 Å, 1 Co at 1.84 Å
O ×1; neighbours 1 S at 1.44 Å, 1 Co at 2.12 Å
O ×1; neighbours 1 S at 1.48 Å, 1 Co at 1.93 Å
O ×1; neighbours 1 S at 1.45 Å, 1 Co at 2.05 Å
O ×1; neighbours 1 S at 1.52 Å, 1 Co at 1.83 Å
Volume 142.7 Å³ per formula unit, formation energy -1200 kJ/mol

---

Co2S3O12
Space group R-3c (No. 167), 102 atoms in the conventional cell
Cell: a = 8.455 Å, c = 20.745 Å
Co ×12; neighbours 6 O at 1.95 Å
S ×18; neighbours 4 O at 1.46 Å
O ×36; neighbours 1 S at 1.46 Å, 1 Co at 1.96 Å
O ×36; neighbours 1 S at 1.46 Å, 1 Co at 1.95 Å
Volume 214.1 Å³ per formula unit, formation energy -2217 kJ/mol
Same arrangement of atoms: Fe2P3O12, Ho2S3O12, Y2S3O12, In2S3O12

---

Co2S3O12
Space group Pbcn (No. 60), 68 atoms in the conventional cell
Cell: a = 11.453 Å, b = 8.397 Å, c = 8.389 Å
Co ×8; neighbours 6 O at 1.92–2.00 Å
S ×4; neighbours 4 O at 1.45–1.48 Å
S ×8; neighbours 4 O at 1.45–1.48 Å
O ×8; neighbours 1 S at 1.45 Å, 1 Co at 2.00 Å
O ×8; neighbours 1 S at 1.48 Å, 1 Co at 1.94 Å
O ×8; neighbours 1 S at 1.45 Å, 1 Co at 1.99 Å
O ×8; neighbours 1 S at 1.48 Å, 1 Co at 1.92 Å
O ×8; neighbours 1 S at 1.47 Å, 1 Co at 1.98 Å
O ×8; neighbours 1 S at 1.46 Å, 1 Co at 1.97 Å
Volume 201.7 Å³ per formula unit, formation energy -2227 kJ/mol